Relaxed crystal structures (calculated, machine-learned potential, ±0.03 eV per atom)

LiCuPO4
Space group P3_121 (No. 152), 84 atoms in the conventional cell
Cell: a = 9.918 Å, c = 11.963 Å
Li ×6; neighbours 4 O at 1.93–2.02 Å
Li ×3; neighbours 4 O at 2.02–2.07 Å
Li ×3; neighbours 4 O at 1.96 Å
Cu ×3; neighbours 4 O at 1.92 Å
Cu ×3; neighbours 4 O at 1.87–1.99 Å
Cu ×6; neighbours 4 O at 1.87–1.99 Å
P ×3; neighbours 4 O at 1.52–1.56 Å
P ×6; neighbours 4 O at 1.52–1.54 Å
P ×3; neighbours 4 O at 1.54 Å
O ×6; neighbours 1 P at 1.52 Å, 1 Li at 1.96 Å, 1 Cu at 1.99 Å
O ×6; neighbours 1 P at 1.54 Å, 1 Cu at 1.92 Å, 1 Li at 1.96 Å
O ×6; neighbours 1 P at 1.54 Å, 1 Cu at 1.92 Å, 1 Li at 1.93 Å
O ×6; neighbours 1 P at 1.56 Å, 1 Cu at 1.88 Å, 1 Li at 2.07 Å
O ×6; neighbours 1 P at 1.54 Å, 1 Cu at 1.94 Å, 1 Li at 2.02 Å
O ×6; neighbours 1 P at 1.54 Å, 1 Cu at 1.87 Å, 1 Li at 1.96 Å
O ×6; neighbours 1 P at 1.52 Å, 1 Cu at 1.99 Å, 1 Li at 2.02 Å
O ×6; neighbours 1 P at 1.54 Å, 1 Cu at 1.87 Å, 1 Li at 1.99 Å
Volume 84.9 Å³ per formula unit, formation energy -14.23 eV per formula unit

---

LiCu5P2O8
Space group P1 (No. 1), 32 atoms in the conventional cell
Cell: a = 5.367 Å, b = 6.272 Å, c = 10.277 Å, α = 91.81 °, β = 90.10 °, γ = 90.57 °
Li ×1; neighbours 4 O at 1.93–1.99 Å
Li ×1; neighbours 4 O at 1.93–1.99 Å
Cu ×1; neighbours 4 O at 2.03–2.27 Å
Cu ×1; neighbours 4 O at 1.99–2.33 Å
Cu ×1; neighbours 4 O at 2.02–2.21 Å
Cu ×1; neighbours 4 O at 2.07–2.13 Å
Cu ×1; neighbours 4 O at 2.05–2.23 Å
Cu ×1; neighbours 4 O at 1.95–2.41 Å
Cu ×1; neighbours 4 O at 2.00–2.35 Å
Cu ×1; neighbours 4 O at 2.00–2.25 Å
Cu ×1; neighbours 4 O at 2.07–2.19 Å
Cu ×1; neighbours 4 O at 2.07–2.18 Å
P ×1; neighbours 4 O at 1.53–1.55 Å
P ×1; neighbours 4 O at 1.53–1.55 Å
P ×1; neighbours 4 O at 1.53–1.56 Å
P ×1; neighbours 4 O at 1.53–1.55 Å
O ×1; neighbours 1 P at 1.54 Å, 3 Cu at 2.00–2.27 Å
O ×1; neighbours 1 P at 1.53 Å, 1 Li at 1.93 Å, 2 Cu at 2.19–2.26 Å
O ×1; neighbours 1 P at 1.53 Å, 1 Li at 1.93 Å, 2 Cu at 2.12–2.33 Å
O ×1; neighbours 1 P at 1.53 Å, 3 Cu at 2.14–2.21 Å
O ×1; neighbours 1 P at 1.55 Å, 1 Li at 1.99 Å, 2 Cu at 2.02–2.13 Å
O ×1; neighbours 1 P at 1.55 Å, 3 Cu at 1.95–2.08 Å
O ×1; neighbours 1 P at 1.55 Å, 3 Cu at 1.99–2.16 Å
O ×1; neighbours 1 P at 1.55 Å, 1 Li at 1.96 Å, 2 Cu at 2.03–2.05 Å
O ×1; neighbours 1 P at 1.54 Å, 3 Cu at 2.02–2.24 Å
O ×1; neighbours 1 P at 1.53 Å, 3 Cu at 2.17–2.25 Å
O ×1; neighbours 1 P at 1.53 Å, 1 Li at 1.93 Å, 2 Cu at 2.11–2.35 Å
O ×1; neighbours 1 P at 1.53 Å, 1 Li at 1.93 Å, 2 Cu at 2.07–2.41 Å
O ×1; neighbours 1 P at 1.54 Å, 3 Cu at 2.00–2.11 Å
O ×1; neighbours 1 P at 1.56 Å, 1 Li at 1.99 Å, 2 Cu at 1.99–2.09 Å
O ×1; neighbours 1 P at 1.55 Å, 1 Li at 1.95 Å, 2 Cu at 2.00–2.07 Å
O ×1; neighbours 1 P at 1.55 Å, 3 Cu at 1.96–2.24 Å
Volume 172.9 Å³ per formula unit, formation energy -25.93 eV per formula unit

---

Li4Cu5P6O22
Space group P2_1/c (No. 14), 74 atoms in the conventional cell
Cell: a = 12.328 Å, b = 6.591 Å, c = 10.166 Å, β = 104.24 °
Li ×4; neighbours 4 O at 1.92–2.12 Å
Li ×4; neighbours 6 O at 1.99–2.31 Å
Cu ×2; neighbours 6 O at 1.95–2.23 Å
Cu ×4; neighbours 6 O at 1.95–2.33 Å
Cu ×4; neighbours 5 O at 1.92–2.22 Å
P ×4; neighbours 4 O at 1.51–1.57 Å
P ×4; neighbours 4 O at 1.49–1.59 Å
P ×4; neighbours 4 O at 1.51–1.61 Å
O ×4; neighbours 1 P at 1.57 Å, 2 Cu at 1.95 Å
O ×4; neighbours 1 P at 1.57 Å, 2 Cu at 1.95–1.97 Å
O ×4; neighbours 1 P at 1.51 Å, 2 Li at 2.02–2.22 Å, 1 Cu at 2.19 Å
O ×4; neighbours 1 P at 1.53 Å, 1 Li at 2.12 Å, 2 Cu at 2.14–2.33 Å
O ×4; neighbours 1 P at 1.49 Å, 1 Li at 1.92 Å, 1 Cu at 2.23 Å
O ×4; neighbours 1 P at 1.52 Å, 1 Cu at 1.97 Å, 1 Li at 1.99 Å
O ×4; neighbours 1 P at 1.53 Å, 2 Cu at 2.01–2.04 Å, 1 Li at 2.28 Å
O ×4; neighbours 1 P at 1.53 Å, 1 Cu at 1.92 Å, 1 Li at 2.31 Å
O ×4; neighbours 1 P at 1.52 Å, 2 Li at 2.00–2.22 Å, 1 Cu at 2.22 Å
O ×4; neighbours 2 P at 1.59–1.61 Å
O ×4; neighbours 1 P at 1.51 Å, 1 Cu at 1.98 Å, 1 Li at 2.19 Å
Volume 400.3 Å³ per formula unit, formation energy -78.14 eV per formula unit

---

LiCuPO4
Space group Pbca (No. 61), 56 atoms in the conventional cell
Cell: a = 5.447 Å, b = 7.229 Å, c = 14.809 Å
Li ×8; neighbours 4 O at 1.91–2.12 Å
Cu ×8; neighbours 4 O at 1.88–2.05 Å
P ×8; neighbours 4 O at 1.50–1.59 Å
O ×8; neighbours 1 P at 1.50 Å, 2 Li at 1.91–1.98 Å
O ×8; neighbours 1 P at 1.59 Å, 2 Cu at 1.94–2.05 Å
O ×8; neighbours 1 P at 1.54 Å, 1 Cu at 1.96 Å, 1 Li at 2.07 Å
O ×8; neighbours 1 P at 1.53 Å, 1 Cu at 1.88 Å, 1 Li at 2.12 Å
Volume 72.9 Å³ per formula unit, formation energy -14.74 eV per formula unit

---

LiCu5P2O8
Space group P1 (No. 1), 32 atoms in the conventional cell
Cell: a = 5.479 Å, b = 6.226 Å, c = 10.188 Å, α = 88.21 °, β = 89.23 °, γ = 89.19 °
Li ×1; neighbours 4 O at 1.94–2.06 Å
Li ×1; neighbours 4 O at 1.94–2.03 Å
Cu ×1; neighbours 4 O at 2.00–2.27 Å
Cu ×1; neighbours 4 O at 2.04–2.23 Å
Cu ×1; neighbours 4 O at 2.01–2.21 Å
Cu ×1; neighbours 4 O at 2.04–2.24 Å
Cu ×1; neighbours 4 O at 1.94–2.32 Å
Cu ×1; neighbours 4 O at 1.97–2.37 Å
Cu ×1; neighbours 4 O at 2.01–2.25 Å
Cu ×1; neighbours 4 O at 1.98–2.23 Å
Cu ×1; neighbours 4 O at 2.07–2.23 Å
Cu ×1; neighbours 4 O at 2.10–2.21 Å
P ×1; neighbours 4 O at 1.53–1.55 Å
P ×1; neighbours 4 O at 1.53–1.55 Å
P ×1; neighbours 4 O at 1.53–1.55 Å
P ×1; neighbours 4 O at 1.53–1.55 Å
O ×1; neighbours 1 P at 1.54 Å, 3 Cu at 2.02–2.27 Å
O ×1; neighbours 1 P at 1.53 Å, 2 Li at 1.98 Å, 1 Cu at 2.23 Å
O ×1; neighbours 1 P at 1.53 Å, 1 Li at 1.94 Å, 2 Cu at 2.18–2.21 Å
O ×1; neighbours 1 P at 1.53 Å, 3 Cu at 2.19–2.23 Å
O ×1; neighbours 1 P at 1.55 Å, 2 Cu at 1.97–2.20 Å, 1 Li at 2.03 Å
O ×1; neighbours 1 P at 1.55 Å, 3 Cu at 1.94–2.10 Å
O ×1; neighbours 1 P at 1.55 Å, 2 Cu at 2.01–2.17 Å, 1 Li at 2.06 Å
O ×1; neighbours 1 P at 1.55 Å, 1 Li at 1.96 Å, 2 Cu at 2.00–2.04 Å
O ×1; neighbours 1 P at 1.54 Å, 3 Cu at 2.04–2.28 Å
O ×1; neighbours 1 P at 1.53 Å, 3 Cu at 2.24 Å
O ×1; neighbours 1 P at 1.53 Å, 1 Li at 1.94 Å, 2 Cu at 2.11–2.37 Å
O ×1; neighbours 1 P at 1.53 Å, 3 Cu at 2.02–2.32 Å
O ×1; neighbours 1 P at 1.55 Å, 3 Cu at 2.01–2.11 Å
O ×1; neighbours 1 P at 1.55 Å, 2 Cu at 1.98–2.12 Å, 1 Li at 2.02 Å
O ×1; neighbours 1 P at 1.55 Å, 3 Cu at 1.97–2.23 Å
O ×1; neighbours 1 P at 1.55 Å, 3 Cu at 1.94–2.21 Å
Volume 173.6 Å³ per formula unit, formation energy -25.90 eV per formula unit

---

Li4Cu7P6O24
Space group C2/m (No. 12), 82 atoms in the conventional cell
Cell: a = 10.993 Å, b = 13.446 Å, c = 6.209 Å, β = 104.47 °
Li ×4; neighbours 3 O at 1.89–2.13 Å
Li ×4; neighbours 4 O at 1.94–1.96 Å
Cu ×8; neighbours 5 O at 1.93–2.11 Å
Cu ×4; neighbours 4 O at 1.90–2.04 Å
Cu ×2; neighbours 6 O at 2.01–2.23 Å
P ×8; neighbours 4 O at 1.53–1.56 Å
P ×4; neighbours 4 O at 1.51–1.55 Å
O ×8; neighbours 1 P at 1.55 Å, 2 Cu at 1.90–2.11 Å
O ×4; neighbours 1 P at 1.51 Å, 1 Li at 1.89 Å, 1 Cu at 2.23 Å
O ×8; neighbours 1 P at 1.54 Å, 2 Cu at 1.96–2.09 Å
O ×8; neighbours 1 P at 1.56 Å, 2 Cu at 2.01–2.02 Å
O ×8; neighbours 1 P at 1.54 Å, 1 Li at 1.94 Å, 1 Cu at 2.04 Å
O ×4; neighbours 1 P at 1.52 Å, 2 Li at 1.96 Å
O ×8; neighbours 1 P at 1.53 Å, 1 Cu at 1.93 Å, 1 Li at 2.13 Å
Volume 444.3 Å³ per formula unit, formation energy -81.14 eV per formula unit